Relaxed crystal structures (calculated, ±0.7 kcal/mol per atom)

ZnSiO3
Space group C2/c (No. 15), 40 atoms in the conventional cell
Cell: a = 9.724 Å, b = 9.146 Å, c = 5.278 Å, β = 111.26 °
Zn ×4 at 0.5000 0.6071 0.2500; neighbours 6 O at 2.01–2.30 Å
Zn ×4 at 0.5000 0.2652 0.2500; neighbours 4 O at 1.92–2.02 Å
Si ×8 at 0.6975 0.0847 0.7337; neighbours 4 O at 1.61–1.63 Å
O ×8 at 0.6439 0.9733 0.4744; neighbours 2 Si at 1.63 Å
O ×8 at 0.3787 0.2401 0.8734; neighbours 1 Si at 1.61 Å, 2 Zn at 1.92–2.08 Å
O ×8 at 0.1230 0.0855 0.6462; neighbours 1 Si at 1.63 Å, 3 Zn at 2.01–2.30 Å
Volume 54.7 Å³ per formula unit, formation energy -305 kcal/mol

ZnSiO3
Space group Ibam (No. 72), 40 atoms in the conventional cell
Cell: a = 9.344 Å, b = 9.570 Å, c = 5.462 Å
Zn ×8 at 0.5000 0.8123 0.7500; neighbours 4 O at 1.94 Å
Si ×8 at 0.2078 0.9183 0.5000; neighbours 4 O at 1.61 Å
O ×8 at 0.1639 0.0000 0.2500; neighbours 2 Si at 1.63 Å
O ×8 at 0.6191 0.7264 0.5000; neighbours 1 Si at 1.61 Å, 2 Zn at 1.94 Å
O ×8 at 0.3797 0.1018 0.0000; neighbours 1 Si at 1.62 Å, 2 Zn at 1.95 Å
Volume 61.1 Å³ per formula unit, formation energy -303 kcal/mol

Zn2SiO5
Space group Imm2 (No. 44), 32 atoms in the conventional cell
Cell: a = 7.683 Å, b = 11.126 Å, c = 5.056 Å
Zn ×8 at 0.2235 0.8450 0.0225; neighbours 4 O at 1.93–1.98 Å
Si ×4 at 0.0000 0.8629 0.5330; neighbours 4 O at 1.62 Å
O ×8 at 0.1724 0.8008 0.6550; neighbours 1 Si at 1.62 Å, 2 Zn at 1.93–1.96 Å
O ×4 at 0.0000 0.8567 0.2138; neighbours 1 Si at 1.62 Å, 2 Zn at 1.98 Å
O ×4 at 0.3485 0.0000 0.0317; neighbours 1 O at 1.45 Å, 2 Zn at 1.97 Å
O ×2 at 0.0000 0.0000 0.6451; neighbours 2 Si at 1.63 Å
O ×2 at 0.0000 0.5000 0.7016; neighbours 2 O at 1.45 Å
Volume 108.1 Å³ per formula unit, formation energy -376 kcal/mol

Zn2SiO4
Space group Pbca (No. 61), 56 atoms in the conventional cell
Cell: a = 6.096 Å, b = 10.892 Å, c = 9.657 Å
Zn ×8 at 0.8461 0.4375 0.4183; neighbours 4 O at 1.93–2.03 Å
Zn ×8 at 0.5585 0.3397 0.6849; neighbours 4 O at 1.94–1.99 Å
Si ×8 at 0.1367 0.6241 0.8806; neighbours 4 O at 1.62–1.65 Å
O ×8 at 0.1681 0.7474 0.7841; neighbours 1 Si at 1.65 Å, 2 Zn at 1.96 Å
O ×8 at 0.3504 0.5988 0.9768; neighbours 1 Si at 1.62 Å, 2 Zn at 1.97–2.03 Å
O ×8 at 0.0967 0.5125 0.7707; neighbours 1 Si at 1.63 Å, 2 Zn at 1.94 Å
O ×8 at 0.9240 0.6360 0.9812; neighbours 1 Si at 1.63 Å, 2 Zn at 1.93–1.99 Å
Volume 80.2 Å³ per formula unit, formation energy -389 kcal/mol

Zn2SiO4
Space group R-3 (No. 148), 126 atoms in the conventional cell
Cell: a = 13.907 Å, c = 9.287 Å
Zn ×18 at 0.8815 0.5255 0.9149; neighbours 4 O at 1.94–1.98 Å
Zn ×18 at 0.5254 0.6496 0.7510; neighbours 4 O at 1.94 Å
Si ×18 at 0.8625 0.3177 0.0836; neighbours 4 O at 1.62 Å
O ×18 at 0.8828 0.4439 0.0832; neighbours 1 Si at 1.63 Å, 2 Zn at 1.94 Å
O ×18 at 0.8747 0.4592 0.7263; neighbours 1 Si at 1.63 Å, 2 Zn at 1.96–1.98 Å
O ×18 at 0.5388 0.7954 0.7705; neighbours 1 Si at 1.62 Å, 2 Zn at 1.95 Å
O ×18 at 0.3182 0.9961 0.7489; neighbours 1 Si at 1.63 Å, 2 Zn at 1.94 Å
Volume 86.4 Å³ per formula unit, formation energy -396 kcal/mol
Same arrangement of atoms: Li2SeO4, Li2CrO4, Zn2GeO4, Li2WO4

ZrSiO4
Space group P2/c (No. 13), 12 atoms in the conventional cell
Cell: a = 4.647 Å, b = 5.081 Å, c = 4.867 Å, β = 98.72 °
Zr ×2 at 0.5000 0.7224 0.7500; neighbours 8 O at 2.04–2.47 Å
Si ×2 at 0.0000 0.8329 0.2500; neighbours 6 O at 1.70–1.88 Å
O ×4 at 0.2483 0.6049 0.3906; neighbours 1 Si at 1.70 Å, 2 Zr at 2.04–2.20 Å
O ×4 at 0.2192 0.9218 0.9848; neighbours 2 Si at 1.82–1.88 Å, 2 Zr at 2.12–2.47 Å
Volume 56.8 Å³ per formula unit, formation energy -464 kcal/mol

ZrSiO4
Space group I4_1/amd (No. 141), 24 atoms in the conventional cell, origin choice 2
Cell: a = 6.593 Å, c = 5.961 Å
Zr ×4 at 0.0000 0.2500 0.8750; neighbours 8 O at 2.13–2.26 Å
Si ×4 at 0.0000 0.2500 0.3750; neighbours 4 O at 1.62 Å
O ×16 at 0.0000 0.0660 0.1950; neighbours 1 Si at 1.62 Å, 2 Zr at 2.13–2.26 Å
Volume 64.8 Å³ per formula unit, formation energy -489 kcal/mol
Same arrangement of atoms: EuAsO4, HfSiO4, TbCrO4, DyAsO4

Zr2SiO2
Space group P-3m1 (No. 164), 5 atoms in the conventional cell
Cell: a = 3.593 Å, c = 6.455 Å
Zr ×2 at 0.6667 0.3333 0.2736; neighbours 4 O at 2.19–2.22 Å, 3 Si at 2.72 Å
Si ×1 at 0.0000 0.0000 0.0000; neighbours 6 Zr at 2.72 Å
O ×2 at 0.6667 0.3333 0.6173; neighbours 4 Zr at 2.19–2.22 Å
Volume 72.2 Å³ per formula unit, formation energy -265 kcal/mol
Same arrangement of atoms: U2N2Se, Dy2SO2, Y2SeO2, SrNi2N2